# Crystal structure (calculated, machine-learned potential, ±0.7 kcal/mol per atom)

Na3TiTaSi3O12
Space group Cc (No. 9), 240 atoms in the conventional cell
Cell: a = 15.378 Å, b = 8.867 Å, c = 21.737 Å, β = 90.42 °
Na ×4 at 0.0093 0.9651 0.5040
Na ×4 at 0.1666 0.5054 0.1697
Na ×4 at 0.3359 0.0036 0.8371
Na ×4 at 0.3130 0.6811 0.7519
Na ×4 at 0.0022 0.6339 0.7526
Na ×4 at 0.3529 0.6836 0.4298
Na ×4 at 0.1688 0.1328 0.4170
Na ×4 at 0.0159 0.6967 0.0813
Na ×4 at 0.3356 0.6356 0.0863
Ta ×4 at 0.0011 0.9984 0.3550
Ta ×4 at 0.1676 0.4970 0.0220
Ta ×4 at 0.3319 0.9976 0.6890
Ti ×4 at 0.0012 0.0000 0.6459
Ti ×4 at 0.1643 0.5035 0.3117
Ti ×4 at 0.3344 0.9975 0.9792
Si ×4 at 0.3528 0.3571 0.7480
Si ×4 at 0.1449 0.8566 0.7521
Si ×4 at 0.0031 0.2909 0.7456
Si ×4 at 0.0201 0.3583 0.4143
Si ×4 at 0.3114 0.3503 0.4146
Si ×4 at 0.1671 0.7891 0.4158
Si ×4 at 0.1863 0.8662 0.0781
Si ×4 at 0.4786 0.8583 0.0863
Si ×4 at 0.3330 0.2944 0.0831
O ×4 at 0.3974 0.4305 0.6877
O ×4 at 0.0781 0.9082 0.6980
O ×4 at 0.0057 0.1955 0.6825
O ×4 at 0.1041 0.0848 0.3166
O ×4 at 0.4180 0.6151 0.3071
O ×4 at 0.4944 0.3294 0.3024
O ×4 at 0.0651 0.4155 0.3519
O ×4 at 0.2497 0.3833 0.3557
O ×4 at 0.1723 0.6711 0.3592
O ×4 at 0.2678 0.5719 0.9758
O ×4 at 0.0850 0.6099 0.9728
O ×4 at 0.1590 0.3152 0.9775
O ×4 at 0.2287 0.9262 0.0153
O ×4 at 0.4109 0.8973 0.0306
O ×4 at 0.3387 0.1841 0.0242
O ×4 at 0.4382 0.0671 0.6485
O ×4 at 0.2545 0.0976 0.6346
O ×4 at 0.3269 0.8070 0.6455
O ×4 at 0.4859 0.3208 0.5903
O ×4 at 0.0905 0.0668 0.5867
O ×4 at 0.4181 0.5990 0.5819
O ×4 at 0.0108 0.1738 0.4149
O ×4 at 0.4051 0.4346 0.4099
O ×4 at 0.0820 0.8962 0.4138
O ×4 at 0.1539 0.3237 0.2500
O ×4 at 0.2602 0.5629 0.2555
O ×4 at 0.0843 0.5968 0.2512
O ×4 at 0.1803 0.6816 0.0779
O ×4 at 0.0705 0.4455 0.0782
O ×4 at 0.2484 0.4054 0.0830
O ×4 at 0.3201 0.8292 0.9203
O ×4 at 0.4243 0.0739 0.9228
O ×4 at 0.2541 0.1115 0.9167
O ×4 at 0.3475 0.1743 0.7445
O ×4 at 0.2414 0.9295 0.7463
O ×4 at 0.4134 0.8902 0.7498
Volume 247.0 Å³ per formula unit, formation energy -1369 kcal/mol